## Relaxed crystal structures (computed, ±0.04 eV/atom)

K3ZnCPO7
Space group P2_1/m (No. 11), 26 atoms in the conventional cell
Cell: a = 5.564 Å, b = 6.781 Å, c = 9.373 Å, β = 90.02 °
K ×2 at 0.7492 0.2500 0.4312
K ×4 at 0.2497 0.0092 0.2068
Zn ×2 at 0.7497 0.7500 0.1490
P ×2 at 0.7507 0.2500 0.0820
C ×2 at 0.7508 0.7500 0.4205
O ×2 at 0.2489 0.2500 0.4433
O ×2 at 0.5522 0.7500 0.3484
O ×2 at 0.9490 0.7500 0.3482
O ×4 at 0.7495 0.0661 0.1777
O ×2 at 0.9775 0.2500 0.9886
O ×2 at 0.4730 0.7500 0.0139
Volume 176.8 Å³ per formula unit, formation energy -2.234 eV/atom

K2PdC4O12
Space group P2_1/c (No. 14), 38 atoms in the conventional cell
Cell: a = 4.800 Å, b = 12.754 Å, c = 9.500 Å, β = 101.66 °
K ×4 at 0.2003 0.6506 0.5354
Pd ×2 at 0.5000 0.0000 0.5000
C ×4 at 0.3707 0.8633 0.7012
C ×4 at 0.5936 0.9400 0.7848
O ×4 at 0.3269 0.8709 0.5635
O ×4 at 0.2550 0.7986 0.7657
O ×4 at 0.6733 0.9305 0.9158
O ×4 at 0.6836 0.0106 0.7088
O ×4 at 0.7665 0.6546 0.7252
O ×4 at 0.8117 0.6747 0.8515
Volume 284.8 Å³ per formula unit, formation energy -1.113 eV/atom

K8Ti4C16O45
Space group P1 (No. 1), 73 atoms in the conventional cell
Cell: a = 9.216 Å, b = 11.163 Å, c = 11.475 Å, α = 69.61 °, β = 87.74 °, γ = 75.82 °
K: neighbours 6 to 10 O at 2.56–3.51 Å
Ti: neighbours 6 O at 1.80–2.11 Å
C: neighbours 2 O at 1.21–1.30 Å, 1 C at 1.55 Å
O: neighbours 0 to 1 C at 1.21–1.30 Å, 0 to 3 K at 2.56–3.51 Å, 0 to 2 Ti at 1.80–2.11 Å, 0 to 2 O at 1.20–1.27 Å
Volume 1071.5 Å³ per formula unit, formation energy -1.548 eV/atom

KUC3O10
Space group P2_1/c (No. 14), 60 atoms in the conventional cell
Cell: a = 5.465 Å, b = 20.053 Å, c = 8.792 Å, β = 115.05 °
K ×4 at 0.0299 0.8753 0.3667
U ×4 at 0.2636 0.8532 0.9173
C ×4 at 0.7557 0.7614 0.6756
C ×4 at 0.7116 0.8279 0.5792
C ×4 at 0.3705 0.0135 0.9310
O ×4 at 0.0939 0.8629 0.0490
O ×4 at 0.4422 0.8443 0.7901
O ×4 at 0.9715 0.7577 0.8081
O ×4 at 0.5864 0.7157 0.6195
O ×4 at 0.5198 0.8348 0.4424
O ×4 at 0.8983 0.8704 0.6539
O ×4 at 0.1858 0.9727 0.8573
O ×4 at 0.6310 0.9252 0.0980
O ×4 at 0.6730 0.4898 0.9168
O ×4 at 0.4370 0.4929 0.8221
Volume 218.2 Å³ per formula unit, formation energy -1.751 eV/atom

K4UC2O11
Space group P2_1/c (No. 14), 72 atoms in the conventional cell
Cell: a = 7.061 Å, b = 9.283 Å, c = 18.215 Å, β = 112.48 °
K ×4 at 0.8958 0.1891 0.8084
K ×4 at 0.6198 0.5426 0.6894
K ×4 at 0.7639 0.3975 0.5187
K ×4 at 0.8060 0.9777 0.5982
U ×4 at 0.2861 0.1906 0.6075
C ×4 at 0.3300 0.8869 0.6105
C ×4 at 0.0992 0.3495 0.6967
O ×4 at 0.4264 0.3754 0.5626
O ×4 at 0.3985 0.2714 0.4985
O ×4 at 0.5284 0.1910 0.6926
O ×4 at 0.0357 0.1814 0.5276
O ×4 at 0.3926 0.9722 0.5668
O ×4 at 0.3606 0.7551 0.6160
O ×4 at 0.2327 0.9543 0.6489
O ×4 at 0.1057 0.2090 0.6966
O ×4 at 0.0195 0.4189 0.7364
O ×4 at 0.1787 0.4117 0.6508
O ×4 at 0.2424 0.3211 0.4272
Volume 275.8 Å³ per formula unit, formation energy -2.024 eV/atom

K3UC5O17
Space group P-1 (No. 2), 52 atoms in the conventional cell
Cell: a = 9.687 Å, b = 9.829 Å, c = 10.178 Å, α = 85.05 °, β = 62.45 °, γ = 74.69 °
K ×2 at 0.3473 0.4452 0.2009
K ×2 at 0.9238 0.8364 0.0799
K ×2 at 0.7969 0.1754 0.3505
U ×2 at 0.4986 0.7649 0.1986
C ×2 at 0.7992 0.4983 0.1672
C ×2 at 0.7648 0.4759 0.0383
C ×2 at 0.3029 0.8397 0.0004
C ×2 at 0.2018 0.9404 0.1401
C ×2 at 0.5470 0.9524 0.4274
O ×2 at 0.6380 0.8594 0.0717
O ×2 at 0.3585 0.6705 0.3301
O ×2 at 0.7219 0.6208 0.2318
O ×2 at 0.6226 0.5479 0.0612
O ×2 at 0.8875 0.4028 0.1997
O ×2 at 0.8614 0.4005 0.9277
O ×2 at 0.4270 0.7543 0.0023
O ×2 at 0.2692 0.9371 0.2223
O ×2 at 0.2594 0.8460 0.9036
O ×2 at 0.0666 0.0122 0.1634
O ×2 at 0.4620 0.8858 0.4046
O ×2 at 0.6899 0.9461 0.3490
O ×2 at 0.1667 0.1896 0.4222
O ×2 at 0.9521 0.8511 0.5012
O ×2 at 0.4825 0.3840 0.4386
O ×2 at 0.6335 0.6555 0.5395
O ×2 at 0.0139 0.5103 0.4353
Volume 414.0 Å³ per formula unit, formation energy -1.543 eV/atom

* * *

## Relaxed crystal structures (±1.2 kcal/mol per atom)

K2NaCoC6N6
Space group P2_1/c (No. 14), 32 atoms in the conventional cell
Cell: a = 6.935 Å, b = 7.502 Å, c = 12.167 Å, β = 123.36 °
K ×4 at 0.7144 0.4153 0.2453
Na ×2 at 0.5000 0.0000 0.0000
Co ×2 at 0.0000 0.0000 0.5000
C ×4 at 0.9178 0.0294 0.3257
C ×4 at 0.2618 0.6317 0.0396
C ×4 at 0.8226 0.7106 0.9497
N ×4 at 0.1358 0.9488 0.7825
N ×4 at 0.4266 0.7882 0.5670
N ×4 at 0.7071 0.6623 0.4171
Volume 264.3 Å³ per formula unit, formation energy -76 kcal/mol

Ag5SbS4
Space group Cmc2_1 (No. 36), 40 atoms in the conventional cell
Cell: a = 7.788 Å, b = 12.334 Å, c = 8.478 Å
Ag ×8 at 0.6882 0.0613 0.1714
Ag ×8 at 0.1820 0.1232 0.4862
Ag ×4 at 0.0000 0.3573 0.3309
Sb ×4 at 0.0000 0.8281 0.4019
S ×8 at 0.2305 0.7654 0.2300
S ×4 at 0.0000 0.0132 0.2929
S ×4 at 0.0000 0.5331 0.4734
Volume 203.6 Å³ per formula unit, formation energy -40 kcal/mol

Ho7Cu3Te12
Space group P1 (No. 1), 22 atoms in the conventional cell
Cell: a = 7.448 Å, b = 7.449 Å, c = 14.055 Å, α = 95.02 °, β = 95.03 °, γ = 119.99 °
Ho ×1 at 0.5780 0.5816 0.7453
Ho ×1 at 0.3319 0.6641 0.9977
Ho ×1 at 0.0885 0.7579 0.2523
Ho ×1 at 0.2458 0.9082 0.7457
Ho ×1 at 0.7489 0.0778 0.2524
Ho ×1 at 0.9188 0.2548 0.7457
Ho ×1 at 0.4176 0.4173 0.2525
Cu ×1 at 0.8604 0.5259 0.5766
Cu ×1 at 0.4753 0.1417 0.4301
Cu ×1 at 0.8107 0.8120 0.4302
Te ×1 at 0.1279 0.1357 0.3820
Te ×1 at 0.8021 0.4602 0.3801
Te ×1 at 0.9553 0.6246 0.8752
Te ×1 at 0.7083 0.7062 0.1249
Te ×1 at 0.4535 0.7864 0.3826
Te ×1 at 0.8733 0.8794 0.6207
Te ×1 at 0.6249 0.9586 0.8745
Te ×1 at 0.3789 0.0438 0.1248
Te ×1 at 0.5341 0.2015 0.6207
Te ×1 at 0.2903 0.2895 0.8744
Te ×1 at 0.0423 0.3777 0.1264
Te ×1 at 0.2106 0.5391 0.6176
Volume 664.9 Å³ per formula unit, formation energy -680 kcal/mol

Hg2NBr
Space group P6_3/mmc (No. 194), 16 atoms in the conventional cell
Cell: a = 6.601 Å, c = 11.203 Å
Hg ×6 at 0.0000 0.5000 0.0000
Hg ×2 at 0.3333 0.6667 0.2500
Br ×2 at 0.0000 0.0000 0.0000
Br ×2 at 0.6667 0.3333 0.2500
N ×4 at 0.6667 0.3333 0.5692
Volume 105.7 Å³ per formula unit, formation energy 17 kcal/mol

NiSnCl6O6
Space group P-1 (No. 2), 14 atoms in the conventional cell
Cell: a = 5.941 Å, b = 6.641 Å, c = 7.112 Å, α = 101.51 °, β = 90.55 °, γ = 91.06 °
Ni ×1 at 0.0000 0.5000 0.0000
Sn ×1 at 0.0000 0.0000 0.0000
Cl ×2 at 0.8234 0.6896 0.7991
Cl ×2 at 0.1864 0.8246 0.3658
Cl ×2 at 0.3047 0.9667 0.7876
O ×2 at 0.3057 0.4344 0.6466
O ×2 at 0.1373 0.7683 0.1258
O ×2 at 0.3115 0.4643 0.8194
Volume 274.9 Å³ per formula unit, formation energy -181 kcal/mol

Ir3Si5
Space group P2_1/c (No. 14), 64 atoms in the conventional cell
Cell: a = 6.387 Å, b = 14.153 Å, c = 11.535 Å, β = 116.61 °
Si ×4 at 0.4450 0.7192 0.3077
Si ×4 at 0.6159 0.7497 0.6425
Si ×4 at 0.7424 0.5124 0.7957
Si ×4 at 0.0475 0.8491 0.5904
Si ×4 at 0.6731 0.5568 0.3358
Si ×4 at 0.3528 0.0640 0.5103
Si ×4 at 0.1398 0.8872 0.3914
Si ×4 at 0.0742 0.8405 0.9331
Si ×4 at 0.2571 0.4904 0.4240
Si ×4 at 0.1365 0.6091 0.6730
Ir ×4 at 0.7676 0.6649 0.5073
Ir ×4 at 0.7629 0.8320 0.3659
Ir ×4 at 0.9197 0.5441 0.2270
Ir ×4 at 0.0480 0.7477 0.2559
Ir ×4 at 0.4346 0.9059 0.1041
Ir ×4 at 0.5720 0.0976 0.3890
Volume 116.5 Å³ per formula unit, formation energy -106 kcal/mol

Li4FeW2TeO12
Space group P1 (No. 1), 40 atoms in the conventional cell
Cell: a = 7.396 Å, b = 7.454 Å, c = 7.458 Å, α = 85.73 °, β = 85.86 °, γ = 86.09 °
Li ×1 at 0.8062 0.2718 0.7916
Li ×1 at 0.3069 0.2764 0.3053
Li ×1 at 0.2797 0.8165 0.7821
Li ×1 at 0.7822 0.8070 0.2806
Li ×1 at 0.2852 0.8060 0.3012
Li ×1 at 0.7948 0.8043 0.7946
Li ×1 at 0.7184 0.2058 0.2271
Li ×1 at 0.2862 0.2712 0.7729
Fe ×1 at 0.5092 0.9985 0.5170
Fe ×1 at 0.0079 0.0118 0.0057
Te ×1 at 0.5118 0.5308 0.0181
Te ×1 at 0.0015 0.5054 0.5057
W ×1 at 0.0044 0.4979 0.0205
W ×1 at 0.5047 0.5040 0.5093
W ×1 at 0.5065 0.0136 0.9953
W ×1 at 0.0040 0.0113 0.4955
O ×1 at 0.0521 0.4205 0.7439
O ×1 at 0.5595 0.4238 0.2502
O ×1 at 0.0673 0.7209 0.9356
O ×1 at 0.5573 0.7311 0.4224
O ×1 at 0.2554 0.0488 0.9280
O ×1 at 0.7578 0.0418 0.4337
O ×1 at 0.2150 0.3977 0.0825
O ×1 at 0.7522 0.4359 0.5707
O ×1 at 0.5456 0.9054 0.7577
O ×1 at 0.0527 0.9403 0.2548
O ×1 at 0.4268 0.7589 0.0864
O ×1 at 0.9314 0.7424 0.5598
O ×1 at 0.5651 0.2290 0.8974
O ×1 at 0.0552 0.2573 0.4355
O ×1 at 0.4504 0.0647 0.2329
O ×1 at 0.9393 0.0393 0.7349
O ×1 at 0.7535 0.5838 0.9446
O ×1 at 0.2407 0.5508 0.4110
O ×1 at 0.7464 0.9354 0.0459
O ×1 at 0.2429 0.9359 0.5380
O ×1 at 0.9075 0.2600 0.0358
O ×1 at 0.4412 0.2569 0.5458
O ×1 at 0.9233 0.5611 0.2604
O ×1 at 0.3938 0.5685 0.7122
Volume 204.1 Å³ per formula unit, formation energy -934 kcal/mol

ZrSiS
Space group P4/nmm (No. 129), 6 atoms in the conventional cell, origin choice 2
Cell: a = 3.538 Å, c = 8.019 Å
Zr ×2 at 0.2500 0.2500 0.7289
Si ×2 at 0.2500 0.7500 0.0000
S ×2 at 0.7500 0.7500 0.6209
Volume 50.2 Å³ per formula unit, formation energy -95 kcal/mol